# Crystal structures of Li2FeO2F (calculated, from a machine-learned potential, ±0.9 kcal/mol)

a) Fdd2, 53.2 Å³ per formula unit, energy above the lowest 15.3 kcal/mol; a = 5.832 Å, b = 8.221 Å, c = 17.744 Å
   Li: 4 O at 2.02–2.21 Å, 2 F at 2.06–2.30 Å
   Fe: 4 O at 1.90–2.02 Å, 2 F at 2.05–2.23 Å
   O: 2 Fe at 1.90–2.02 Å, 4 Li at 2.02–2.21 Å
   F: 2 Fe at 2.05–2.23 Å, 4 Li at 2.06–2.30 Å
b) C2/c, 53.1 Å³ per formula unit, energy above the lowest 15.4 kcal/mol; a = 5.030 Å, b = 8.892 Å, c = 9.659 Å, β = 100.8 °
   Li: 4 O at 2.04–2.12 Å, 2 F at 2.03–2.26 Å
   Fe: 4 O at 1.90–2.00 Å, 2 F at 2.05–2.22 Å
   O: 2 Fe at 1.90–2.00 Å, 4 Li at 2.04–2.12 Å
   F: 4 Li at 2.03–2.26 Å, 2 Fe at 2.05–2.22 Å
c) Cc, 52.6 Å³ per formula unit, energy above the lowest 11.1 kcal/mol; a = 5.217 Å, b = 8.563 Å, c = 5.129 Å, β = 113.4 °
   Li: 1 to 2 F at 1.99–2.06 Å, 4 O at 1.99–2.24 Å
   Fe: 4 O at 1.89–1.98 Å, 2 F at 2.20–2.21 Å
   O: 2 Fe at 1.89–1.98 Å, 4 Li at 1.99–2.24 Å
   F: 3 Li at 1.99–2.06 Å, 2 Fe at 2.20–2.21 Å
d) C2/m, 53.3 Å³ per formula unit, energy above the lowest 14.9 kcal/mol; a = 5.036 Å, b = 8.876 Å, c = 5.015 Å, β = 107.9 °
   Li: 2 F at 2.01–2.19 Å, 4 O at 2.04–2.13 Å
   Fe: 4 O at 1.92–1.95 Å, 2 F at 2.20 Å
   O: 2 Fe at 1.92–1.95 Å, 4 Li at 2.04–2.13 Å
   F: 4 Li at 2.01–2.19 Å, 2 Fe at 2.20 Å
e) C2, 52.7 Å³ per formula unit, energy above the lowest 8.9 kcal/mol; a = 5.049 Å, b = 8.780 Å, c = 9.656 Å, β = 100.1 °
   Li: 2 to 4 O at 1.98–2.27 Å, 2 to 4 F at 1.99–2.18 Å
   Fe: 2 to 6 O at 1.83–2.03 Å, 0 to 4 F at 2.05–2.14 Å
   O: 1 to 3 Fe at 1.83–2.03 Å, 3 to 5 Li at 1.98–2.27 Å
   F: 1 Fe at 2.05–2.14 Å, 5 Li at 1.99–2.18 Å
f) Pnma, 50.5 Å³ per formula unit, energy above the lowest 3.9 kcal/mol; a = 5.778 Å, b = 4.008 Å, c = 8.716 Å
   Li: 3 to 4 O at 2.00–2.10 Å, 2 to 3 F at 1.95–2.13 Å
   Fe: 5 O at 1.91–2.03 Å, 1 F at 2.19 Å
   O: 2 to 3 Fe at 1.91–2.03 Å, 3 to 4 Li at 2.00–2.10 Å
   F: 5 Li at 1.95–2.13 Å, 1 Fe at 2.19 Å
g) P-3m1, 52.0 Å³ per formula unit, energy above the lowest 0.0 kcal/mol; a = 2.912 Å, c = 14.161 Å
   Li: 0 to 6 O at 2.12 Å, 0 to 6 F at 2.02 Å
   Fe: 6 O at 2.02 Å
   O: 3 Fe at 2.02 Å, 3 Li at 2.12 Å
   F: 6 Li at 2.02 Å
h) P1, 53.4 Å³ per formula unit, energy above the lowest 15.5 kcal/mol; a = 5.060 Å, b = 5.084 Å, c = 9.668 Å, α = 79.8 °, β = 85.7 °, γ = 60.7 °
   Li: 4 O at 1.98–2.35 Å, 2 F at 2.00–2.29 Å
   Fe: 4 O at 1.90–2.01 Å, 2 F at 2.06–2.27 Å
   O: 2 Fe at 1.90–2.01 Å, 4 Li at 1.98–2.35 Å
   F: 4 Li at 2.00–2.29 Å, 2 Fe at 2.06–2.27 Å


# Crystal structures of Li2FeO3 (±4 kJ/mol)

a) P2_1/c, 50.0 Å³ per formula unit, energy above the lowest 37.0 kJ/mol; a = 4.815 Å, b = 4.906 Å, c = 9.536 Å, β = 117.3 °
   Li: 6 O at 2.01–2.19 Å
   Fe: 6 O at 1.82–2.13 Å
   O: 2 Fe at 1.82–2.13 Å, 4 Li at 2.01–2.19 Å

b) C2, 50.6 Å³ per formula unit, energy above the lowest 0.0 kJ/mol; a = 4.982 Å, b = 8.622 Å, c = 5.000 Å, β = 109.6 °
   Li: 6 O at 2.00–2.30 Å
   Fe: 6 O at 1.86–2.01 Å
   O: 2 Fe at 1.86–2.01 Å, 4 Li at 2.00–2.30 Å

c) P-1, 50.6 Å³ per formula unit, energy above the lowest 1.1 kJ/mol; a = 4.894 Å, b = 4.896 Å, c = 4.957 Å, α = 72.4 °, β = 79.5 °, γ = 63.4 °
   Li: 6 O at 1.98–2.21 Å
   Fe: 6 O at 1.81–2.13 Å
   O: 2 Fe at 1.81–2.13 Å, 4 Li at 1.98–2.21 Å

d) P-1, 50.7 Å³ per formula unit, energy above the lowest 9.2 kJ/mol; a = 2.924 Å, b = 5.889 Å, c = 6.254 Å, α = 103.0 °, β = 103.1 °, γ = 94.0 °
   Li: 6 O at 1.99–2.20 Å
   Fe: 6 O at 1.74–2.22 Å
   O: 1 to 3 Fe at 1.74–2.22 Å, 3 to 5 Li at 1.99–2.20 Å